## Crystal structures (computed, ±6 kJ/mol per atom)

### Fe2OF3
Space group Cmcm (No. 63), 48 atoms in the conventional cell
Cell: a = 6.794 Å, b = 6.538 Å, c = 12.248 Å
Fe ×8 at 0.0000 0.9739 0.1248; neighbours 1 O at 1.93 Å, 5 F at 2.06–2.09 Å
Fe ×4 at 0.0000 0.4786 0.7500; neighbours 2 O at 1.87 Å, 4 F at 1.99–2.15 Å
Fe ×4 at 0.0000 0.5000 0.0000; neighbours 2 O at 1.90 Å, 4 F at 1.99–2.08 Å
O ×8 at 0.0000 0.3212 0.6225; neighbours 3 Fe at 1.87–1.93 Å
F ×8 at 0.2913 0.4859 0.2500; neighbours 3 Fe at 1.99–2.09 Å
F ×8 at 0.2929 0.5000 0.5000; neighbours 3 Fe at 1.99–2.08 Å
F ×8 at 0.0000 0.2884 0.1263; neighbours 3 Fe at 2.06–2.15 Å
Volume 68.0 Å³ per formula unit, formation energy -1304 kJ/mol

### Th3Si2
Space group P4/mbm (No. 127), 10 atoms in the conventional cell
Cell: a = 7.783 Å, c = 4.163 Å
Th ×4 at 0.3201 0.1799 0.0000; neighbours 6 Si at 3.08–3.13 Å, 11 Th at 3.54–4.16 Å
Th ×2 at 0.0000 0.0000 0.5000; neighbours 4 Si at 3.13 Å, 10 Th at 3.54–4.16 Å
Si ×4 at 0.6137 0.1137 0.5000; neighbours 1 Si at 2.50 Å, 8 Th at 3.08–3.13 Å
Volume 126.1 Å³ per formula unit, formation energy -360 kJ/mol
Same arrangement of atoms: Gd3Ga2

### Ho5Tl3
Space group I4/mcm (No. 140), 32 atoms in the conventional cell
Cell: a = 7.974 Å, c = 13.949 Å
Ho ×16 at 0.6608 0.1608 0.1523; neighbours 5 Tl at 3.13–3.29 Å, 11 Ho at 3.39–4.25 Å
Ho ×4 at 0.5000 0.5000 0.0000; neighbours 6 Tl at 3.10–3.49 Å, 8 Ho at 3.67 Å
Tl ×8 at 0.6352 0.1352 0.5000; neighbours 1 Tl at 3.05 Å, 8 Ho at 3.10–3.18 Å
Tl ×4 at 0.5000 0.5000 0.2500; neighbours 10 Ho at 3.29–3.49 Å
Volume 221.7 Å³ per formula unit, formation energy -359 kJ/mol
Same arrangement of atoms: Ca5Au3, Sr5In3, Pr5Si3, Er5Tl3

### Lu4Ru7Ge6
Space group Im-3m (No. 229), 34 atoms in the conventional cell
Cell: a = 8.211 Å
Lu ×8 at 0.2500 0.2500 0.2500; neighbours 8 Ru at 2.90–3.56 Å, 6 Ge at 2.95 Å, 6 Lu at 4.11 Å
Ge ×12 at 0.5000 0.5000 0.8130; neighbours 5 Ru at 2.56 Å, 4 Lu at 2.95 Å
Ru ×2 at 0.5000 0.5000 0.5000; neighbours 6 Ge at 2.57 Å, 8 Lu at 3.56 Å
Ru ×12 at 0.5000 0.0000 0.7500; neighbours 4 Ge at 2.56 Å, 4 Ru at 2.90 Å, 4 Lu at 2.90 Å
Volume 276.8 Å³ per formula unit, formation energy -1084 kJ/mol
Same arrangement of atoms: Er4Os7Ge6, Ho4Ir7Ge6, U4Os7Ge6, U4Re7Si6